Crystal structures (calculated, ±0.03 eV/atom)

Ba2Sc2O5
Space group Pbam (No. 55), 18 atoms in the conventional cell
Cell: a = 5.930 Å, b = 11.718 Å, c = 3.997 Å
Ba ×4 at 0.2312 0.3728 0.0000; neighbours 10 O at 2.69–3.22 Å
Sc ×4 at 0.2607 0.1321 0.5000; neighbours 5 O at 1.97–2.11 Å
O ×2 at 0.0000 0.5000 0.5000; neighbours 2 Sc at 2.10 Å, 4 Ba at 2.84 Å
O ×4 at 0.0242 0.7598 0.5000; neighbours 2 Sc at 1.97–2.11 Å, 4 Ba at 2.80–2.95 Å
O ×4 at 0.1930 0.0990 0.0000; neighbours 2 Sc at 2.08 Å, 4 Ba at 2.69–3.22 Å
Volume 138.9 Å³ per formula unit, formation energy -3.527 eV/atom

BaSc2Si3O10
Space group P2_1/m (No. 11), 32 atoms in the conventional cell
Cell: a = 5.259 Å, b = 11.876 Å, c = 6.572 Å, β = 107.04 °
Ba ×2 at 0.2408 0.2500 0.9753; neighbours 12 O at 2.68–3.55 Å
Sc ×4 at 0.8480 0.1019 0.3229; neighbours 6 O at 2.04–2.24 Å
Si ×2 at 0.4262 0.2500 0.5122; neighbours 4 O at 1.61 Å
Si ×4 at 0.6979 0.0539 0.7906; neighbours 4 O at 1.60–1.66 Å
O ×2 at 0.6530 0.2500 0.3922; neighbours 1 Si at 1.61 Å, 2 Sc at 2.15 Å, 1 Ba at 2.95 Å
O ×2 at 0.1227 0.2500 0.3621; neighbours 1 Si at 1.61 Å, 2 Sc at 2.24 Å, 1 Ba at 2.79 Å
O ×4 at 0.4573 0.1420 0.6689; neighbours 2 Si at 1.62–1.66 Å, 1 Ba at 2.89 Å
O ×4 at 0.5454 0.9387 0.8018; neighbours 1 Si at 1.60 Å, 1 Sc at 2.05 Å, 1 Ba at 2.73 Å
O ×4 at 0.8524 0.1126 0.0137; neighbours 1 Si at 1.61 Å, 1 Sc at 2.04 Å, 2 Ba at 2.68–3.55 Å
O ×4 at 0.8994 0.0433 0.6425; neighbours 1 Si at 1.64 Å, 2 Sc at 2.15 Å, 1 Ba at 3.42 Å
Volume 196.2 Å³ per formula unit, formation energy -3.543 eV/atom

Ba9Sc2Si6O24
Space group R-3 (No. 148), 123 atoms in the conventional cell
Cell: a = 9.824 Å, c = 21.828 Å
Ba ×18 at 0.6706 0.6436 0.8903; neighbours 10 O at 2.55–3.12 Å
Ba ×6 at 0.6667 0.3333 0.9968; neighbours 9 O at 2.75–3.07 Å
Ba ×3 at 0.3333 0.6667 0.6667; neighbours 12 O at 2.86–3.20 Å
Sc ×6 at 0.6667 0.3333 0.1687; neighbours 6 O at 2.07–2.12 Å
Si ×18 at 0.6717 0.6918 0.7424; neighbours 4 O at 1.60–1.66 Å
O ×18 at 0.3568 0.0757 0.0053; neighbours 1 Si at 1.60 Å, 3 Ba at 2.55–3.20 Å
O ×18 at 0.0096 0.8335 0.8944; neighbours 1 Si at 1.66 Å, 1 Sc at 2.12 Å, 4 Ba at 2.86–3.12 Å
O ×18 at 0.8646 0.5267 0.9069; neighbours 1 Si at 1.62 Å, 4 Ba at 2.66–3.06 Å
O ×18 at 0.4990 0.3430 0.5525; neighbours 1 Si at 1.66 Å, 1 Sc at 2.07 Å, 4 Ba at 2.94–3.07 Å
Volume 608.1 Å³ per formula unit, formation energy -3.467 eV/atom
Same arrangement of atoms: Ba9Y2Si6O24